## Crystal structure (calculated, from a machine-learned potential, ±0.05 eV/atom)

Lu3Ru2
Space group P6_3/m (No. 176), 10 atoms in the conventional cell
Cell: a = 7.419 Å, c = 4.611 Å
Lu ×6 at 0.3865 0.0817 0.7500; neighbours 5 Ru at 2.86–3.04 Å, 12 Lu at 3.42–4.61 Å
Ru ×2 at 0.3333 0.6667 0.7500; neighbours 9 Lu at 2.90–3.04 Å
Ru ×2 at 0.0000 0.0000 0.5000; neighbours 2 Ru at 2.31 Å, 6 Lu at 2.86 Å
Volume 109.9 Å³ per formula unit, formation energy -0.249 eV/atom
Same arrangement of atoms: Dy3Ru2, Tm3Ru2